MgCl2 polymorphs (computed, ±0.5 kcal/mol)

a) Pmma, 67.8 Å³ per formula unit, relative energy 10.9 kcal/mol
   Mg: 6 Cl at 2.35–2.61 Å
   Cl: 2 Mg at 2.35 Å
   Cl: 4 Mg at 2.61 Å
b) P-4m2, 78.3 Å³ per formula unit, relative energy 7.7 kcal/mol
   Mg: 4 Cl at 2.34 Å
   Cl: 2 Mg at 2.34 Å
c) I4_1/amd, 66.9 Å³ per formula unit, relative energy 3.4 kcal/mol
   Mg: 6 Cl at 2.44–2.51 Å
   Cl: 3 Mg at 2.44–2.51 Å
d) P-3m1, 66.1 Å³ per formula unit, relative energy 0.0 kcal/mol
   Mg: 6 Cl at 2.49 Å
   Cl: 3 Mg at 2.49 Å
e) R-3m, 66.0 Å³ per formula unit, relative energy 0.0 kcal/mol
   Mg: 6 Cl at 2.49 Å
   Cl: 3 Mg at 2.49 Å
f) P6_3/mmc, 75.8 Å³ per formula unit, relative energy 14.8 kcal/mol
   Mg: 5 Cl at 2.37–2.48 Å
   Cl: 3 Mg at 2.48 Å
   Cl: 2 Mg at 2.37 Å


MgCl2O6 polymorphs (±6 kJ/mol)

A) P1, 173.2 Å³ per formula unit, relative energy 0.0 kJ/mol; a = 3.896 Å, b = 6.467 Å, c = 7.085 Å, α = 86.0 °, β = 79.9 °, γ = 80.5 °
   Mg: 5 O at 1.90–2.39 Å, 1 Cl at 2.64 Å
   Cl: 1 O at 1.64–1.70 Å, 0 to 1 Mg at 2.64 Å
   O: 0 to 1 Cl at 1.64–1.70 Å, 0 to 2 Mg at 1.90–2.39 Å, 0 to 1 O at 1.20 Å
B) P-1, 157.3 Å³ per formula unit, relative energy 69.9 kJ/mol; a = 3.536 Å, b = 6.299 Å, c = 7.420 Å, α = 73.2 °, β = 89.1 °, γ = 83.8 °
   Mg: 2 O at 2.27 Å, 4 Cl at 2.41–2.43 Å
   Cl: 2 Mg at 2.41–2.43 Å
   O: 1 to 2 O at 1.24–1.29 Å, 0 to 1 Mg at 2.27 Å